Crystal structures (calculated, from a machine-learned potential, ±1.2 kcal/mol per atom)

### Tm2Cu2In
Space group P4/mbm (No. 127), 10 atoms in the conventional cell
Cell: a = 7.387 Å, c = 3.672 Å
Tm ×4; neighbours 6 Cu at 2.83–2.87 Å, 4 In at 3.29 Å, 7 Tm at 3.60–3.87 Å
In ×2; neighbours 4 Cu at 2.94 Å, 8 Tm at 3.29 Å
Cu ×4; neighbours 1 Cu at 2.54 Å, 6 Tm at 2.83–2.87 Å, 2 In at 2.94 Å
Volume 100.2 Å³ per formula unit, formation energy -51 kcal/mol

### TmCu4In
Space group F-43m (No. 216), 24 atoms in the conventional cell
Cell: a = 7.138 Å
Tm ×4; neighbours 12 Cu at 2.96 Å, 4 In at 3.09 Å
In ×4; neighbours 12 Cu at 2.96 Å, 4 Tm at 3.09 Å
Cu ×16; neighbours 6 Cu at 2.52 Å, 3 In at 2.96 Å, 3 Tm at 2.96 Å
Volume 90.9 Å³ per formula unit, formation energy -45 kcal/mol

### TmCu5In7
Space group Imm2 (No. 44), 26 atoms in the conventional cell
Cell: a = 5.484 Å, b = 9.265 Å, c = 9.234 Å
Tm ×2; neighbours 10 In at 3.10–3.47 Å, 10 Cu at 3.50–3.59 Å
In ×2; neighbours 4 Cu at 2.88 Å, 9 In at 2.94–3.49 Å, 1 Tm at 3.18 Å
In ×2; neighbours 6 Cu at 2.75–2.89 Å, 7 In at 2.95–3.43 Å, 1 Tm at 3.10 Å
In ×4; neighbours 5 Cu at 2.71–2.89 Å, 8 In at 3.00–3.49 Å, 1 Tm at 3.12 Å
In ×2; neighbours 4 Cu at 2.72 Å, 6 In at 2.87–3.00 Å, 2 Tm at 3.47 Å
In ×4; neighbours 5 Cu at 2.65–2.83 Å, 6 In at 2.87–3.54 Å, 2 Tm at 3.27 Å
Cu ×8; neighbours 7 In at 2.65–2.89 Å, 3 Cu at 2.67–2.81 Å, 2 Tm at 3.50–3.59 Å
Cu ×2; neighbours 4 Cu at 2.67 Å, 6 In at 2.72–2.89 Å, 2 Tm at 3.51 Å
Volume 234.6 Å³ per formula unit, formation energy -58 kcal/mol

---

Polymorphs of K3TmF6 (±6 kJ/mol)

a) Fm-3m, 193.4 Å³ per formula unit, relative energy 79.0 kJ/mol; a = 9.180 Å
   K (0.750, 0.750, 0.250): 12 F at 3.25 Å
   K (0.000, 0.000, 0.500): 6 F at 2.46 Å
   Tm (0.000, 0.500, 0.500): 6 F at 2.13 Å
   F (0.732, 0.000, 0.500): 1 Tm at 2.13 Å, 5 K at 2.46–3.25 Å

b) P2_1/c, 180.7 Å³ per formula unit, relative energy 0.0 kJ/mol; a = 6.241 Å, b = 6.515 Å, c = 10.755 Å, β = 124.3 °
   K (0.500, 0.500, 0.000): 6 F at 2.55–2.63 Å
   K (0.724, 0.056, 0.244): 8 F at 2.61–3.41 Å
   Tm (0.000, 0.500, 0.500): 6 F at 2.14 Å
   F (0.754, 0.767, 0.424): 1 Tm at 2.15 Å, 4 K at 2.63–3.41 Å
   F (0.896, 0.438, 0.276): 1 Tm at 2.15 Å, 3 K at 2.61–2.66 Å
   F (0.672, 0.321, 0.449): 1 Tm at 2.14 Å, 4 K at 2.55–3.11 Å

c) I4/mmm, 215.5 Å³ per formula unit, relative energy 127.6 kJ/mol; a = 6.886 Å, c = 9.088 Å
   K (0.000, 0.500, 0.250): 4 F at 2.63 Å
   K (0.000, 0.000, 0.500): 2 F at 2.39 Å
   Tm (0.500, 0.500, 0.500): 6 F at 2.12–2.15 Å
   F (0.308, 0.000, 0.000): 1 Tm at 2.12 Å, 2 K at 2.63 Å
   F (0.500, 0.500, 0.737): 1 Tm at 2.15 Å, 1 K at 2.39 Å

---

Crystal structures (±5 kJ/mol per atom)

### KTmS2O10
Space group P2_1/c (No. 14), 56 atoms in the conventional cell
Cell: a = 10.801 Å, b = 7.946 Å, c = 9.632 Å, β = 104.52 °
K ×4; neighbours 8 O at 2.57–3.21 Å
Tm ×4; neighbours 9 O at 2.21–2.95 Å
S ×4; neighbours 4 O at 1.44–1.49 Å
S ×4; neighbours 4 O at 1.45–1.49 Å
O ×4; neighbours 1 S at 1.49 Å, 1 Tm at 2.36 Å, 1 K at 2.91 Å
O ×4; neighbours 1 S at 1.49 Å, 1 Tm at 2.32 Å, 1 K at 2.88 Å
O ×4; neighbours 1 S at 1.47 Å, 1 Tm at 2.21 Å
O ×4; neighbours 1 S at 1.48 Å, 1 Tm at 2.24 Å
O ×4; neighbours 1 S at 1.45 Å, 2 K at 2.67–2.70 Å
O ×4; neighbours 1 Tm at 2.58 Å, 1 K at 2.93 Å
O ×4; neighbours 1 S at 1.44 Å, 1 K at 2.57 Å
O ×4; neighbours 1 S at 1.49 Å, 2 Tm at 2.24–2.95 Å
O ×4; neighbours 1 S at 1.48 Å, 1 Tm at 2.30 Å, 1 K at 2.97 Å
O ×4; neighbours 1 Tm at 2.60 Å, 1 K at 3.21 Å
Volume 200.1 Å³ per formula unit, formation energy -2210 kJ/mol

### Nd5Pt2In4
Space group Pbam (No. 55), 22 atoms in the conventional cell
Cell: a = 8.117 Å, b = 18.312 Å, c = 3.738 Å
Nd ×4; neighbours 2 Pt at 2.91 Å, 6 In at 3.28–3.45 Å, 6 Nd at 3.43–4.01 Å
Nd ×4; neighbours 4 Pt at 2.97–3.01 Å, 6 In at 3.36–3.40 Å, 7 Nd at 3.72–4.50 Å
Nd ×2; neighbours 8 In at 3.27–3.37 Å, 6 Nd at 3.43–4.50 Å
In ×4; neighbours 2 Pt at 2.92–3.45 Å, 1 In at 3.26 Å, 8 Nd at 3.37–3.40 Å
In ×4; neighbours 1 Pt at 2.94 Å, 1 In at 3.26 Å, 8 Nd at 3.27–3.45 Å
Pt ×4; neighbours 6 Nd at 2.91–3.01 Å, 3 In at 2.92–3.45 Å
Volume 277.8 Å³ per formula unit, formation energy -928 kJ/mol

### Cd4SiSe3S3
Space group Cc (No. 9), 44 atoms in the conventional cell
Cell: a = 12.508 Å, b = 7.124 Å, c = 12.512 Å, β = 109.53 °
Cd ×4; neighbours 2 S at 2.54 Å, 2 Se at 2.65–2.67 Å
Cd ×4; neighbours 2 S at 2.52–2.55 Å, 2 Se at 2.68–2.73 Å
Cd ×4; neighbours 3 S at 2.55–2.59 Å, 2 Se at 2.77–3.15 Å
Cd ×4; neighbours 3 S at 2.53–2.57 Å, 1 Se at 2.71 Å
Si ×4; neighbours 1 S at 2.12 Å, 3 Se at 2.24–2.25 Å
Se ×4; neighbours 1 Si at 2.24 Å, 2 Cd at 2.68–2.71 Å
Se ×4; neighbours 1 Si at 2.24 Å, 2 Cd at 2.67–2.77 Å
Se ×4; neighbours 1 Si at 2.25 Å, 3 Cd at 2.65–3.15 Å
S ×4; neighbours 4 Cd at 2.54–2.56 Å
S ×4; neighbours 1 Si at 2.12 Å, 2 Cd at 2.57–2.59 Å
S ×4; neighbours 4 Cd at 2.52–2.55 Å
Volume 262.7 Å³ per formula unit, formation energy -775 kJ/mol

### Y2Pt9Ge3
Space group C2/c (No. 15), 56 atoms in the conventional cell
Cell: a = 13.294 Å, b = 7.740 Å, c = 9.950 Å, β = 116.84 °
Y ×8; neighbours 11 Pt at 2.91–3.19 Å, 6 Ge at 3.28–3.42 Å, 3 Y at 4.42–4.51 Å
Ge ×4; neighbours 8 Pt at 2.46–2.67 Å, 4 Y at 3.37–3.42 Å
Ge ×8; neighbours 8 Pt at 2.44–2.86 Å, 4 Y at 3.28–3.38 Å
Pt ×8; neighbours 2 Ge at 2.44–2.46 Å, 8 Pt at 2.72–3.31 Å, 2 Y at 3.07–3.19 Å
Pt ×8; neighbours 3 Ge at 2.49–2.69 Å, 6 Pt at 2.72–3.04 Å, 3 Y at 2.92–3.02 Å
Pt ×4; neighbours 2 Ge at 2.45 Å, 8 Pt at 2.71–3.30 Å, 2 Y at 3.14 Å
Pt ×8; neighbours 3 Ge at 2.59–2.86 Å, 9 Pt at 2.77–3.31 Å, 2 Y at 2.99 Å
Pt ×8; neighbours 3 Ge at 2.51–2.67 Å, 6 Pt at 2.71–3.14 Å, 3 Y at 2.91–2.98 Å
Volume 228.4 Å³ per formula unit, formation energy -1067 kJ/mol

### NaTa4O8
Space group Pmmn (No. 59), 78 atoms in the conventional cell
Cell: a = 7.088 Å, b = 10.259 Å, c = 12.874 Å
Na ×2; neighbours 8 O at 2.35–2.58 Å
Na ×2; neighbours 8 O at 2.34–2.57 Å
Na ×2; neighbours 8 O at 2.24–2.59 Å
Ta ×2; neighbours 4 O at 2.00 Å, 1 Ta at 2.65 Å
Ta ×2; neighbours 4 O at 2.01 Å, 1 Ta at 2.63 Å
Ta ×2; neighbours 4 O at 2.01 Å, 1 Ta at 2.63 Å
Ta ×8; neighbours 6 O at 1.96–2.15 Å
Ta ×2; neighbours 4 O at 2.01 Å, 1 Ta at 2.65 Å
Ta ×8; neighbours 6 O at 1.93–2.12 Å
O ×8; neighbours 3 Ta at 2.01–2.12 Å, 1 Na at 2.59 Å
O ×4; neighbours 2 Ta at 1.93 Å, 1 Na at 2.24 Å
O ×8; neighbours 3 Ta at 1.99–2.11 Å
O ×4; neighbours 2 Ta at 1.96 Å, 1 Na at 2.41 Å
O ×8; neighbours 3 Ta at 2.01–2.15 Å, 1 Na at 2.58 Å
O ×4; neighbours 2 Ta at 1.97 Å, 2 Na at 2.34 Å
O ×8; neighbours 3 Ta at 2.01–2.13 Å, 1 Na at 2.57 Å
O ×4; neighbours 2 Ta at 2.00 Å, 2 Na at 2.42–2.54 Å
Volume 156.0 Å³ per formula unit, formation energy -3528 kJ/mol

### Nb3N2Cl7O5
Space group C2/c (No. 15), 68 atoms in the conventional cell
Cell: a = 17.790 Å, b = 8.664 Å, c = 10.813 Å, β = 110.74 °
Nb ×8; neighbours 3 O at 1.77–1.94 Å, 3 Cl at 2.25–3.13 Å
Nb ×4; neighbours 4 O at 1.86–2.12 Å, 2 Cl at 2.35 Å
N ×8; neighbours 1 Cl at 1.62 Å
Cl ×8; neighbours 1 Nb at 2.35 Å
Cl ×4; neighbours 2 Nb at 2.60 Å
Cl ×8; neighbours 1 Nb at 2.25 Å
Cl ×8; neighbours 1 N at 1.62 Å, 1 Nb at 3.13 Å
O ×8; neighbours 2 Nb at 1.77–2.12 Å
O ×8; neighbours 2 Nb at 1.86–1.94 Å
O ×4; neighbours 2 Nb at 1.90 Å
Volume 389.7 Å³ per formula unit, formation energy -2027 kJ/mol

### Li2CdTl
Space group P4/mmm (No. 123), 4 atoms in the conventional cell
Cell: a = 4.652 Å, c = 3.359 Å
Li ×2; neighbours 4 Cd at 2.87 Å, 4 Tl at 2.87 Å
Tl ×1; neighbours 8 Li at 2.87 Å, 4 Cd at 3.29 Å, 2 Tl at 3.36 Å
Cd ×1; neighbours 8 Li at 2.87 Å, 4 Tl at 3.29 Å, 2 Cd at 3.36 Å
Volume 72.7 Å³ per formula unit, formation energy -101 kJ/mol

### LiFeP3O9
Space group P2_12_12_1 (No. 19), 56 atoms in the conventional cell
Cell: a = 5.142 Å, b = 10.124 Å, c = 12.771 Å
Li ×4; neighbours 3 O at 1.92–2.08 Å
Fe ×4; neighbours 5 O at 2.00–2.11 Å
P ×4; neighbours 4 O at 1.47–1.61 Å
P ×4; neighbours 4 O at 1.48–1.61 Å
P ×4; neighbours 4 O at 1.48–1.59 Å
O ×4; neighbours 1 P at 1.50 Å, 1 Li at 1.99 Å, 1 Fe at 2.11 Å
O ×4; neighbours 1 P at 1.47 Å, 1 Li at 1.92 Å
O ×4; neighbours 1 P at 1.48 Å, 1 Fe at 2.11 Å
O ×4; neighbours 2 P at 1.59–1.61 Å
O ×4; neighbours 1 P at 1.49 Å, 1 Fe at 2.00 Å
O ×4; neighbours 1 P at 1.50 Å, 1 Fe at 2.05 Å, 1 Li at 2.08 Å
O ×4; neighbours 1 P at 1.48 Å, 1 Fe at 2.11 Å
O ×4; neighbours 2 P at 1.58–1.61 Å
O ×4; neighbours 2 P at 1.59 Å
Volume 166.2 Å³ per formula unit, formation energy -3186 kJ/mol